## Crystal structures (calculated, ±0.05 eV/atom)

### ErCl3O6
Space group P-1 (No. 2), 20 atoms in the conventional cell
Cell: a = 5.909 Å, b = 6.283 Å, c = 10.287 Å, α = 88.20 °, β = 85.44 °, γ = 72.80 °
Er ×2 at 0.2903 0.2912 0.0264; neighbours 7 O at 2.25–2.42 Å, 6 Cl at 3.16–3.49 Å
Cl ×2 at 0.9310 0.3802 0.7400; neighbours 1 O at 1.67 Å, 1 Er at 3.16 Å
Cl ×2 at 0.5251 0.0782 0.7199; neighbours 1 O at 1.67 Å, 2 Er at 3.46–3.48 Å
Cl ×2 at 0.7709 0.2844 0.2043; neighbours 2 O at 1.55–1.60 Å, 3 Er at 3.46–3.49 Å
O ×2 at 0.5075 0.9678 0.1196; neighbours 1 Cl at 1.67 Å, 2 Er at 2.25–2.29 Å
O ×2 at 0.0123 0.6009 0.1051; neighbours 1 Cl at 1.67 Å, 2 Er at 2.26 Å
O ×2 at 0.4426 0.4436 0.4809; neighbours 1 O at 1.21 Å
O ×2 at 0.9464 0.0905 0.4802; neighbours 1 O at 1.20 Å
O ×2 at 0.5962 0.4193 0.0984; neighbours 1 Cl at 1.60 Å, 2 Er at 2.36–2.42 Å
O ×2 at 0.0111 0.1478 0.1374; neighbours 1 Cl at 1.55 Å, 1 Er at 2.31 Å
Volume 181.9 Å³ per formula unit, formation energy −0.943 eV/atom

---

### CaH16O10
Space group P1 (No. 1), 54 atoms in the conventional cell
Cell: a = 6.095 Å, b = 6.181 Å, c = 11.621 Å, α = 104.45 °, β = 94.69 °, γ = 90.22 °
Ca ×1 at 0.0283 0.5451 0.5010; neighbours 8 O at 2.43–2.58 Å
Ca ×1 at 0.9962 0.9188 0.9882; neighbours 7 O at 2.34–2.44 Å
H ×1 at 0.7429 0.1203 0.4102; neighbours 1 O at 1.00 Å
H ×1 at 0.9795 0.0473 0.3811; neighbours 1 O at 0.98 Å
H ×1 at 0.1528 0.7603 0.2916; neighbours 1 O at 0.98 Å
H ×1 at 0.2949 0.8819 0.4083; neighbours 1 O at 1.00 Å
H ×1 at 0.4394 0.4514 0.3796; neighbours 1 O at 0.98 Å
H ×1 at 0.3868 0.2249 0.4053; neighbours 1 O at 1.00 Å
H ×1 at 0.7139 0.5862 0.3062; neighbours 1 O at 0.99 Å
H ×1 at 0.6355 0.7734 0.4148; neighbours 1 O at 0.99 Å
H ×1 at 0.2232 0.4894 0.8713; neighbours 1 O at 1.01 Å
H ×1 at 0.0127 0.4825 0.7785; neighbours 1 O at 0.98 Å
H ×1 at 0.9335 0.3295 0.9034; neighbours 1 O at 0.97 Å
H ×1 at 0.6915 0.2642 0.9086; neighbours 1 O at 0.99 Å
H ×1 at 0.6865 0.7370 0.7989; neighbours 1 O at 0.98 Å
H ×1 at 0.5854 0.6114 0.8883; neighbours 1 O at 1.00 Å
H ×1 at 0.3395 0.1532 0.8797; neighbours 1 O at 1.01 Å
H ×1 at 0.4080 0.9095 0.8757; neighbours 1 O at 0.98 Å
H ×1 at 0.1883 0.9268 0.7122; neighbours 1 O at 0.98 Å
H ×1 at 0.3162 0.9682 0.6096; neighbours 1 O at 1.00 Å
H ×1 at 0.0205 0.1727 0.6285; neighbours 1 O at 0.98 Å
H ×1 at 0.7760 0.2296 0.6197; neighbours 1 O at 1.00 Å
H ×1 at 0.6830 0.8679 0.6258; neighbours 1 O at 0.99 Å
H ×1 at 0.6090 0.6286 0.6228; neighbours 1 O at 0.98 Å
H ×1 at 0.3425 0.5049 0.7123; neighbours 1 O at 0.96 Å
H ×1 at 0.4296 0.3107 0.6128; neighbours 1 O at 1.02 Å
H ×1 at 0.6344 0.4996 0.1061; neighbours 1 O at 1.03 Å
H ×1 at 0.7895 0.3364 0.1528; neighbours 1 O at 0.97 Å
H ×1 at 0.9887 0.6156 0.1336; neighbours 1 O at 0.99 Å
H ×1 at 0.2291 0.6185 0.0866; neighbours 1 O at 1.00 Å
H ×1 at 0.2711 0.2228 0.2065; neighbours 1 O at 0.97 Å
H ×1 at 0.3299 0.2786 0.0858; neighbours 1 O at 1.01 Å
H ×1 at 0.7797 0.0641 0.2238; neighbours 1 O at 0.98 Å
H ×1 at 0.5786 0.0360 0.1275; neighbours 1 O at 0.97 Å
O ×1 at 0.5247 0.0256 0.4529; neighbours 1 O at 1.49 Å
O ×1 at 0.4504 0.3947 0.9023; neighbours 1 O at 1.49 Å
O ×1 at 0.5439 0.0845 0.5860; neighbours 1 O at 1.49 Å
O ×1 at 0.4222 0.4729 0.0319; neighbours 1 O at 1.49 Å
O ×1 at 0.8756 0.1648 0.3750; neighbours 2 H at 0.98–1.00 Å, 1 Ca at 2.56 Å
O ×1 at 0.1512 0.8011 0.3784; neighbours 2 H at 0.98–1.00 Å, 1 Ca at 2.53 Å
O ×1 at 0.3161 0.3466 0.3745; neighbours 2 H at 0.98–1.00 Å, 1 Ca at 2.51 Å
O ×1 at 0.6905 0.6185 0.3919; neighbours 2 H at 0.99 Å, 1 Ca at 2.43 Å
O ×1 at 0.0758 0.5575 0.8586; neighbours 2 H at 0.98–1.01 Å, 1 Ca at 2.44 Å
O ×1 at 0.8425 0.2069 0.9128; neighbours 2 H at 0.97–0.99 Å, 1 Ca at 2.34 Å
O ×1 at 0.6495 0.7568 0.8810; neighbours 2 H at 0.98–1.00 Å, 1 Ca at 2.44 Å
O ×1 at 0.2770 0.9977 0.8679; neighbours 2 H at 0.98–1.01 Å, 1 Ca at 2.42 Å
O ×1 at 0.1713 0.9108 0.6260; neighbours 2 H at 0.98–1.00 Å, 1 Ca at 2.47 Å
O ×1 at 0.9262 0.3016 0.6336; neighbours 2 H at 0.98–1.00 Å, 1 Ca at 2.52 Å
O ×1 at 0.7392 0.7277 0.6428; neighbours 2 H at 0.98 Å, 1 Ca at 2.58 Å
O ×1 at 0.3627 0.4653 0.6284; neighbours 2 H at 0.96–1.02 Å, 1 Ca at 2.54 Å
O ×1 at 0.7690 0.4956 0.1649; neighbours 2 H at 0.97–1.03 Å
O ×1 at 0.1137 0.7144 0.1293; neighbours 2 H at 0.99–1.00 Å, 1 Ca at 2.38 Å
O ×1 at 0.2749 0.1578 0.1212; neighbours 2 H at 0.97–1.01 Å, 1 Ca at 2.42 Å
O ×1 at 0.7382 0.0295 0.1377; neighbours 2 H at 0.97 Å, 1 Ca at 2.41 Å
Volume 211.2 Å³ per formula unit, formation energy −1.223 eV/atom

---

### YIrSn
Space group Pnma (No. 62), 12 atoms in the conventional cell
Cell: a = 6.927 Å, b = 4.527 Å, c = 7.917 Å
Y ×4 at 0.0176 0.2500 0.6918; neighbours 6 Ir at 2.91–3.66 Å, 6 Sn at 3.19–3.27 Å, 6 Y at 3.58–4.53 Å
Sn ×4 at 0.1687 0.2500 0.0747; neighbours 4 Ir at 2.66–2.76 Å, 6 Y at 3.19–3.27 Å, 2 Sn at 3.46 Å
Ir ×4 at 0.2715 0.2500 0.3991; neighbours 4 Sn at 2.66–2.76 Å, 6 Y at 2.91–3.66 Å
Volume 62.1 Å³ per formula unit, formation energy −0.908 eV/atom

---

### MgLuPd2
Space group Fm-3m (No. 225), 16 atoms in the conventional cell
Cell: a = 6.578 Å
Lu ×4 at 0.0000 0.0000 0.0000; neighbours 8 Pd at 2.85 Å, 6 Mg at 3.29 Å, 12 Lu at 4.65 Å
Mg ×4 at 0.0000 0.0000 0.5000; neighbours 8 Pd at 2.85 Å, 6 Lu at 3.29 Å
Pd ×8 at 0.2500 0.7500 0.2500; neighbours 4 Mg at 2.85 Å, 4 Lu at 2.85 Å, 6 Pd at 3.29 Å
Volume 71.1 Å³ per formula unit, formation energy −0.843 eV/atom